# Crystal structure (calculated, ±0.05 eV/atom)

KSrSb
Space group F-43m (No. 216), 12 atoms in the conventional cell
Cell: a = 7.731 Å
K ×4 at 0.7500 0.2500 0.2500
Sr ×4 at 0.0000 0.0000 0.0000
Sb ×4 at 0.2500 0.7500 0.7500
Volume 115.5 Å³ per formula unit, formation energy -0.611 eV/atom
Same arrangement of atoms: LiInSi, TiTaAl, AuCdSn, LiCdSb